## Crystal structures (computed, from a machine-learned potential, ±0.7 kcal/mol per atom)

Sr4Cu2MoWO12
Space group P4/m (No. 83), 20 atoms in the conventional cell
Cell: a = 5.386 Å, c = 8.411 Å
Sr ×4 at 0.0000 0.5000 0.2511
Cu ×1 at 0.0000 0.0000 0.0000
Cu ×1 at 0.5000 0.5000 0.5000
Mo ×1 at 0.0000 0.0000 0.5000
W ×1 at 0.5000 0.5000 0.0000
O ×2 at 0.5000 0.5000 0.2275
O ×2 at 0.0000 0.0000 0.7266
O ×4 at 0.2012 0.2911 0.5000
O ×4 at 0.6999 0.7927 0.0000
Volume 243.9 Å³ per formula unit, formation energy -1139 kcal/mol

---

Sr10Cu5MoW4O30
Space group I4/m (No. 87), 100 atoms in the conventional cell
Cell: a = 5.390 Å, c = 42.086 Å
Sr ×8 at 0.0000 0.5000 0.1499
Sr ×4 at 0.5000 0.0000 0.2500
Sr ×8 at 0.5000 0.0000 0.4503
Cu ×4 at 0.0000 0.0000 0.0998
Cu ×4 at 0.5000 0.5000 0.1999
Cu ×2 at 0.0000 0.0000 0.5000
Mo ×2 at 0.0000 0.0000 0.0000
W ×4 at 0.5000 0.5000 0.0998
W ×4 at 0.0000 0.0000 0.1999
O ×4 at 0.5000 0.5000 0.1453
O ×4 at 0.0000 0.0000 0.2454
O ×4 at 0.5000 0.5000 0.3455
O ×4 at 0.0000 0.0000 0.4456
O ×4 at 0.0000 0.0000 0.0453
O ×16 at 0.7003 0.7922 0.0998
O ×16 at 0.2004 0.2921 0.1999
O ×8 at 0.7013 0.7908 0.5000
Volume 611.2 Å³ per formula unit, formation energy -2892 kcal/mol

---

CuTbMo2O8
Space group Pbca (No. 61), 96 atoms in the conventional cell
Cell: a = 9.675 Å, b = 14.581 Å, c = 10.198 Å
Tb ×8 at 0.7766 0.6049 0.0328
Cu ×8 at 0.1894 0.3081 0.3195
Mo ×8 at 0.6741 0.8474 0.8954
Mo ×8 at 0.9981 0.0560 0.7784
O ×8 at 0.1136 0.9980 0.3324
O ×8 at 0.2400 0.2294 0.9926
O ×8 at 0.2262 0.8198 0.7668
O ×8 at 0.8885 0.8726 0.3218
O ×8 at 0.2795 0.4611 0.5751
O ×8 at 0.9102 0.4735 0.6327
O ×8 at 0.8999 0.3736 0.3843
O ×8 at 0.9952 0.6636 0.0874
Volume 179.8 Å³ per formula unit, formation energy -627 kcal/mol


## Crystal structures (±0.03 eV per atom)

### CuTmMo2O8
Space group C2/c (No. 15), 48 atoms in the conventional cell
Cell: a = 9.719 Å, b = 11.148 Å, c = 5.047 Å, β = 93.92 °
Tm ×4 at 0.5000 0.6255 0.7500
Cu ×4 at 0.5000 0.1647 0.7500
Mo ×8 at 0.7344 0.9059 0.7782
O ×8 at 0.6330 0.6932 0.0953
O ×8 at 0.1375 0.0374 0.4814
O ×8 at 0.6191 0.8051 0.6096
O ×8 at 0.3599 0.0539 0.9251
Volume 136.4 Å³ per formula unit, formation energy -27.31 eV per formula unit

### Cu3YMo4O12
Space group Im-3 (No. 204), 40 atoms in the conventional cell
Cell: a = 7.519 Å
Y ×2 at 0.5000 0.5000 0.5000
Cu ×6 at 0.5000 0.0000 0.0000
Mo ×8 at 0.7500 0.7500 0.2500
O ×24 at 0.8203 0.0000 0.2925
Volume 212.6 Å³ per formula unit, formation energy -36.82 eV per formula unit
Same arrangement of atoms: Cu3DyMn4O12, Cu3PrRu4O12, LaMn3Ti4O12, Cu3PrMn4O12

### CuYMo2O8
Space group Pbca (No. 61), 96 atoms in the conventional cell
Cell: a = 9.648 Å, b = 14.519 Å, c = 10.147 Å
Y ×8 at 0.7769 0.6051 0.4674
Cu ×8 at 0.6884 0.3076 0.3189
Mo ×8 at 0.4978 0.4442 0.2790
Mo ×8 at 0.3270 0.1527 0.3954
O ×8 at 0.8984 0.1263 0.6152
O ×8 at 0.7183 0.5385 0.0741
O ×8 at 0.6138 0.9997 0.3315
O ×8 at 0.7401 0.2299 0.9927
O ×8 at 0.4090 0.0262 0.1312
O ×8 at 0.6103 0.1275 0.6769
O ×8 at 0.7744 0.3204 0.7677
O ×8 at 0.5063 0.3356 0.9125
Volume 177.7 Å³ per formula unit, formation energy -27.44 eV per formula unit